Crystal structures of Ba3Yb (computed, ±3 kJ/mol)

a) Pm-3m, 228.7 Å³ per formula unit, relative energy 4.7 kJ/mol; a = 6.116 Å
   Ba (0.000, 0.500, 0.500): 8 Ba at 4.32 Å, 4 Yb at 4.32 Å
   Yb (0.000, 0.000, 0.000): 12 Ba at 4.32 Å

b) I4/mmm, 222.7 Å³ per formula unit, relative energy 0.0 kJ/mol; a = 6.782 Å, c = 9.681 Å
   Ba (0.000, 0.500, 0.250): 4 Yb at 4.17 Å, 10 Ba at 4.17–4.84 Å
   Ba (0.500, 0.500, 0.000): 8 Ba at 4.17 Å, 6 Yb at 4.80–4.84 Å
   Yb (0.000, 0.000, 0.000): 14 Ba at 4.17–4.84 Å